# Cu2SnTe3 polymorphs (calculated, from a machine-learned potential, ±7 meV/atom)

1) Fdd2, 168.5 Å³ per formula unit, relative energy 2 meV/atom
   Cu: 4 Te at 2.56–2.62 Å
   Cu: 4 Te at 2.55–2.61 Å
   Cu: 4 Te at 2.56 Å
   Sn: 4 Te at 2.73–2.83 Å
   Te: 2 Cu at 2.61 Å, 2 Sn at 2.82 Å
   Te: 3 Cu at 2.55 Å, 1 Sn at 2.73 Å
   Te: 3 Cu at 2.56 Å, 1 Sn at 2.73 Å

2) Imm2, 168.5 Å³ per formula unit, relative energy 0 meV/atom
   Cu: 4 Te at 2.56–2.59 Å
   Sn: 4 Te at 2.73–2.82 Å
   Te: 3 Cu at 2.56–2.57 Å, 1 Sn at 2.73 Å
   Te: 2 Cu at 2.59 Å, 2 Sn at 2.82 Å

3) Cc, 168.4 Å³ per formula unit, relative energy 0 meV/atom
   Cu: 4 Te at 2.56–2.61 Å
   Cu: 4 Te at 2.55–2.59 Å
   Sn: 4 Te at 2.73–2.82 Å
   Te: 2 Cu at 2.59–2.61 Å, 2 Sn at 2.81 Å
   Te: 3 Cu at 2.56 Å, 1 Sn at 2.73 Å
   Te: 3 Cu at 2.55 Å, 1 Sn at 2.73 Å